## Relaxed crystal structure (computed, from a machine-learned potential, ±3 kJ/mol per atom)

### CsSmCdTe3
Space group Cmcm (No. 63), 24 atoms in the conventional cell
Cell: a = 4.518 Å, b = 16.604 Å, c = 11.809 Å
Cs ×4 at 0.5000 0.2482 0.7500; neighbours 8 Te at 3.78–4.06 Å, 3 Cd at 4.18–4.78 Å, 2 Cs at 4.52 Å, 2 Sm at 5.12 Å
Sm ×4 at 0.0000 0.0000 0.0000; neighbours 6 Te at 3.14 Å, 4 Cd at 3.78 Å, 2 Sm at 4.52 Å, 2 Cs at 5.12 Å
Cd ×4 at 0.0000 0.4602 0.7500; neighbours 4 Te at 2.78–2.86 Å, 4 Sm at 3.78 Å, 3 Cs at 4.18–4.78 Å
Te ×8 at 0.5000 0.1266 0.0483; neighbours 1 Cd at 2.78 Å, 2 Sm at 3.14 Å, 3 Cs at 3.89–4.06 Å
Te ×4 at 0.0000 0.0655 0.7500; neighbours 2 Cd at 2.86 Å, 2 Sm at 3.15 Å, 2 Cs at 3.78 Å
Volume 221.5 Å³ per formula unit, formation energy -751 kJ/mol

## Relaxed crystal structures (±5 kJ/mol per atom)

Fe4SiC16O16
Space group P2_1/c (No. 14), 148 atoms in the conventional cell
Cell: a = 9.313 Å, b = 11.701 Å, c = 20.291 Å, β = 97.85 °
Fe ×4; neighbours 4 C at 1.79–1.83 Å, 1 Si at 2.33 Å, 1 Fe at 2.80 Å
Fe ×4; neighbours 4 C at 1.79–1.83 Å, 1 Si at 2.33 Å, 1 Fe at 2.79 Å
Fe ×4; neighbours 4 C at 1.80–1.82 Å, 1 Si at 2.35 Å, 1 Fe at 2.79 Å
Fe ×4; neighbours 4 C at 1.78–1.85 Å, 1 Si at 2.35 Å, 1 Fe at 2.80 Å
Si ×4; neighbours 4 Fe at 2.33–2.35 Å
C ×4; neighbours 1 O at 1.14 Å, 1 Fe at 1.80 Å
C ×4; neighbours 1 O at 1.14 Å, 1 Fe at 1.78 Å
C ×4; neighbours 1 O at 1.14 Å, 1 Fe at 1.79 Å
C ×4; neighbours 1 O at 1.14 Å, 1 Fe at 1.81 Å
C ×4; neighbours 1 O at 1.14 Å, 1 Fe at 1.83 Å
C ×4; neighbours 1 O at 1.14 Å, 1 Fe at 1.81 Å
C ×4; neighbours 1 O at 1.14 Å, 1 Fe at 1.81 Å
C ×4; neighbours 1 O at 1.14 Å, 1 Fe at 1.79 Å
C ×4; neighbours 1 O at 1.14 Å, 1 Fe at 1.80 Å
C ×4; neighbours 1 O at 1.14 Å, 1 Fe at 1.83 Å
C ×4; neighbours 1 O at 1.14 Å, 1 Fe at 1.82 Å
C ×4; neighbours 1 O at 1.14 Å, 1 Fe at 1.79 Å
C ×4; neighbours 1 O at 1.13 Å, 1 Fe at 1.85 Å
C ×4; neighbours 1 O at 1.14 Å, 1 Fe at 1.81 Å
C ×4; neighbours 1 O at 1.14 Å, 1 Fe at 1.80 Å
C ×4; neighbours 1 O at 1.14 Å, 1 Fe at 1.80 Å
O ×4; neighbours 1 C at 1.14 Å
O ×4; neighbours 1 C at 1.14 Å
O ×4; neighbours 1 C at 1.14 Å
O ×4; neighbours 1 C at 1.14 Å
O ×4; neighbours 1 C at 1.14 Å
O ×4; neighbours 1 C at 1.14 Å
O ×4; neighbours 1 C at 1.14 Å
O ×4; neighbours 1 C at 1.14 Å
O ×4; neighbours 1 C at 1.14 Å
O ×4; neighbours 1 C at 1.13 Å
O ×4; neighbours 1 C at 1.14 Å
O ×4; neighbours 1 C at 1.14 Å
O ×4; neighbours 1 C at 1.14 Å
O ×4; neighbours 1 C at 1.14 Å
O ×4; neighbours 1 C at 1.14 Å
O ×4; neighbours 1 C at 1.14 Å
Volume 547.6 Å³ per formula unit, formation energy -2650 kJ/mol

H7SbF12
Space group C2 (No. 5), 40 atoms in the conventional cell
Cell: a = 14.518 Å, b = 5.961 Å, c = 5.171 Å, β = 109.59 °
Sb ×2; neighbours 6 F at 1.87–1.90 Å
H ×4; neighbours 1 F at 0.95 Å
H ×4; neighbours 1 F at 0.96 Å
H ×4; neighbours 1 F at 1.00 Å
H ×2
F ×4; neighbours 1 Sb at 1.90 Å
F ×4; neighbours 1 H at 1.00 Å
F ×4; neighbours 1 H at 0.96 Å
F ×4; neighbours 1 Sb at 1.87 Å
F ×4; neighbours 1 Sb at 1.87 Å
F ×4; neighbours 1 H at 0.95 Å
Volume 210.8 Å³ per formula unit, formation energy -3622 kJ/mol